## Relaxed crystal structure (calculated, ±0.03 eV/atom)

SrMgCoP2O8
Space group P-1 (No. 2), 26 atoms in the conventional cell
Cell: a = 5.482 Å, b = 6.668 Å, c = 9.191 Å, α = 110.24 °, β = 101.20 °, γ = 98.19 °
Sr ×2 at 0.2569 0.7993 0.0559
Mg ×2 at 0.9950 0.4075 0.6530
Co ×2 at 0.6403 0.8506 0.5578
P ×2 at 0.3909 0.4255 0.2371
P ×2 at 0.8425 0.0271 0.3023
O ×2 at 0.8359 0.5469 0.8771
O ×2 at 0.6479 0.4796 0.2011
O ×2 at 0.6583 0.8061 0.7652
O ×2 at 0.9561 0.1136 0.6835
O ×2 at 0.0144 0.7326 0.5842
O ×2 at 0.2527 0.0027 0.8709
O ×2 at 0.3807 0.5895 0.4021
O ×2 at 0.6190 0.9524 0.3654
Volume 150.6 Å³ per formula unit, formation energy -2.788 eV/atom